Crystal structures (computed, ±3 kJ/mol per atom)

Mo2P2NO11
Space group P2_1 (No. 4), 64 atoms in the conventional cell
Cell: a = 9.663 Å, b = 9.363 Å, c = 9.720 Å, β = 102.32 °
Mo ×2 at 0.3316 0.5426 0.8530; neighbours 6 O at 1.98–2.07 Å, 1 Mo at 2.41 Å
Mo ×2 at 0.8315 0.9570 0.3531; neighbours 6 O at 1.98–2.07 Å, 1 Mo at 2.41 Å
Mo ×2 at 0.8180 0.6867 0.0723; neighbours 6 O at 1.65–2.23 Å
Mo ×2 at 0.3181 0.8131 0.5723; neighbours 6 O at 1.65–2.23 Å
P ×2 at 0.0352 0.6717 0.3794; neighbours 4 O at 1.52–1.56 Å
P ×2 at 0.5352 0.8280 0.8793; neighbours 4 O at 1.52–1.56 Å
P ×2 at 0.0315 0.5084 0.9000; neighbours 4 O at 1.50–1.56 Å
P ×2 at 0.5315 0.9914 0.4000; neighbours 4 O at 1.50–1.56 Å
N ×2 at 0.2681 0.8055 0.2034; neighbours 1 O at 1.07 Å
N ×2 at 0.7691 0.6965 0.7037; neighbours 1 O at 1.07 Å
O ×2 at 0.9943 0.9969 0.2639; neighbours 1 P at 1.56 Å, 1 Mo at 1.99 Å
O ×2 at 0.4944 0.5027 0.7638; neighbours 1 P at 1.56 Å, 1 Mo at 1.99 Å
O ×2 at 0.0550 0.5336 0.4633; neighbours 1 P at 1.52 Å, 1 Mo at 2.02 Å
O ×2 at 0.5549 0.9661 0.9633; neighbours 1 P at 1.52 Å, 1 Mo at 2.02 Å
O ×2 at 0.5408 0.1361 0.4681; neighbours 1 P at 1.50 Å, 1 Mo at 2.23 Å
O ×2 at 0.0406 0.3637 0.9681; neighbours 1 P at 1.50 Å, 1 Mo at 2.23 Å
O ×2 at 0.2475 0.6547 0.6830; neighbours 3 Mo at 1.98–2.03 Å
O ×2 at 0.7474 0.8449 0.1830; neighbours 3 Mo at 1.98–2.03 Å
O ×2 at 0.9281 0.7674 0.4290; neighbours 1 P at 1.52 Å, 1 Mo at 2.07 Å
O ×2 at 0.4283 0.7322 0.9289; neighbours 1 P at 1.52 Å, 1 Mo at 2.07 Å
O ×2 at 0.9061 0.5956 0.9254; neighbours 1 P at 1.52 Å, 1 Mo at 2.00 Å
O ×2 at 0.4059 0.9043 0.4254; neighbours 1 P at 1.53 Å, 1 Mo at 2.00 Å
O ×2 at 0.0066 0.1413 0.7783; neighbours 1 P at 1.53 Å, 1 Mo at 2.03 Å
O ×2 at 0.5066 0.3584 0.2784; neighbours 1 P at 1.53 Å, 1 Mo at 2.03 Å
O ×2 at 0.7759 0.4483 0.3869; neighbours 1 Mo at 1.65 Å
O ×2 at 0.2758 0.0512 0.8874; neighbours 1 Mo at 1.65 Å
O ×2 at 0.1831 0.7446 0.3986; neighbours 1 P at 1.56 Å, 1 Mo at 2.01 Å
O ×2 at 0.6832 0.7555 0.8986; neighbours 1 P at 1.56 Å, 1 Mo at 2.01 Å
O ×2 at 0.8257 0.0911 0.0523; neighbours 1 P at 1.56 Å, 1 Mo at 1.99 Å
O ×2 at 0.3258 0.4086 0.5522; neighbours 1 P at 1.56 Å, 1 Mo at 1.99 Å
O ×2 at 0.3278 0.7150 0.1821; neighbours 1 N at 1.07 Å
O ×2 at 0.8298 0.7868 0.6836; neighbours 1 N at 1.07 Å
Volume 214.8 Å³ per formula unit, formation energy -2892 kJ/mol

---

CsB6Cl6
Space group R-3 (No. 148), 156 atoms in the conventional cell
Cell: a = 9.397 Å, c = 44.227 Å
Cs ×6 at 0.0000 0.0000 0.7875; neighbours 9 Cl at 3.50–4.10 Å
Cs ×6 at 0.6667 0.3333 0.9606; neighbours 12 Cl at 3.52–3.73 Å
B ×18 at 0.8103 0.2787 0.8406; neighbours 5 B at 1.78 Å, 1 Cl at 1.79 Å
B ×18 at 0.9028 0.8811 0.9695; neighbours 5 B at 1.77–1.79 Å, 1 Cl at 1.78 Å
B ×18 at 0.5781 0.3672 0.8636; neighbours 5 B at 1.78 Å, 1 Cl at 1.79 Å
B ×18 at 0.2975 0.8221 0.6740; neighbours 5 B at 1.77–1.79 Å, 1 Cl at 1.79 Å
Cl ×18 at 0.2608 0.0379 0.8489; neighbours 1 B at 1.79 Å, 2 Cs at 3.56–4.10 Å
Cl ×18 at 0.2589 0.9853 0.6831; neighbours 1 B at 1.79 Å, 2 Cs at 3.52–3.73 Å
Cl ×18 at 0.2450 0.0424 0.9377; neighbours 1 B at 1.78 Å, 1 Cs at 3.66 Å
Cl ×18 at 0.7361 0.5850 0.7709; neighbours 1 B at 1.79 Å, 2 Cs at 3.50–3.56 Å
Volume 281.9 Å³ per formula unit, formation energy -1375 kJ/mol